Crystal structures (calculated, ±0.05 eV per atom)

### TaVC2
Space group R-3m (No. 166), 12 atoms in the conventional cell
Cell: a = 3.068 Å, c = 14.816 Å
Ta ×3 at 0.0000 0.0000 0.5000; neighbours 6 C at 2.19 Å, 6 V at 3.04 Å, 6 Ta at 3.07 Å
V ×3 at 0.3333 0.6667 0.6667; neighbours 6 C at 2.13 Å, 6 Ta at 3.04 Å, 6 V at 3.07 Å
C ×6 at 0.6667 0.3333 0.5868; neighbours 3 V at 2.13 Å, 3 Ta at 2.19 Å
Volume 40.3 Å³ per formula unit, formation energy -2.29 eV per formula unit

---

### Ta2VC2
Space group R-3m (No. 166), 15 atoms in the conventional cell
Cell: a = 3.081 Å, c = 21.597 Å
Ta ×6 at 0.3333 0.6667 0.8899; neighbours 3 C at 2.14 Å, 3 V at 2.97 Å, 9 Ta at 3.02–3.08 Å
V ×3 at 0.3333 0.6667 0.6667; neighbours 6 C at 2.14 Å, 6 Ta at 2.97 Å, 6 V at 3.08 Å
C ×6 at 0.6667 0.3333 0.7219; neighbours 3 Ta at 2.14 Å, 3 V at 2.14 Å
Volume 59.2 Å³ per formula unit, formation energy -3.07 eV per formula unit